Polymorphs of TiCu (computed, machine-learned potential, ±0.3 kcal/mol)

A) P4/nmm, 28.6 Å³ per formula unit, relative energy 0.0 kcal/mol; a = 3.106 Å, c = 5.925 Å; origin choice 2
   Ti (0.250, 0.250, 0.355): 6 Cu at 2.64–3.19 Å, 8 Ti at 2.79–3.11 Å
   Cu (0.250, 0.250, 0.892): 8 Cu at 2.54–3.11 Å, 6 Ti at 2.64–3.19 Å
B) Pm-3m, 29.0 Å³ per formula unit, relative energy 5.6 kcal/mol; a = 3.073 Å
   Ti (0.000, 0.000, 0.000): 8 Cu at 2.66 Å, 6 Ti at 3.07 Å
   Cu (0.500, 0.500, 0.500): 8 Ti at 2.66 Å, 6 Cu at 3.07 Å

* * *

Polymorphs of TiCu2Zn (±3 kJ/mol)

1) P4/mmm, 54.2 Å³ per formula unit, relative energy 34.6 kJ/mol
   Ti: 8 Cu at 2.70 Å, 8 Ti at 2.82–3.99 Å, 2 Zn at 3.40 Å
   Zn: 8 Cu at 2.55 Å, 4 Zn at 2.82 Å, 2 Ti at 3.40 Å
   Cu: 4 Zn at 2.55 Å, 4 Ti at 2.70 Å, 5 Cu at 2.82–3.18 Å
2) Fm-3m, 53.2 Å³ per formula unit, relative energy 0.0 kJ/mol
   Ti: 8 Cu at 2.59 Å, 6 Zn at 2.99 Å
   Zn: 8 Cu at 2.59 Å, 6 Ti at 2.99 Å
   Cu: 4 Ti at 2.59 Å, 4 Zn at 2.59 Å, 6 Cu at 2.99 Å

* * *

Polymorphs of TiF3 (±7 meV/atom)

A) C2/c, 55.4 Å³ per formula unit, energy above the lowest 0 meV/atom
   Ti: 6 F at 1.91–2.01 Å
   F: 2 Ti at 1.98 Å
   F: 2 Ti at 1.91–2.01 Å
B) C2/c, 60.5 Å³ per formula unit, energy above the lowest 4 meV/atom
   Ti: 6 F at 1.91–2.01 Å
   F: 2 Ti at 1.97 Å
   F: 2 Ti at 1.91–2.01 Å
C) C2/m, 60.4 Å³ per formula unit, energy above the lowest 15 meV/atom
   Ti: 6 F at 1.96 Å
   F: 2 Ti at 1.96 Å
   F: 2 Ti at 1.96 Å
D) R-3m, 60.4 Å³ per formula unit, energy above the lowest 15 meV/atom
   Ti: 6 F at 1.96 Å
   F: 2 Ti at 1.96 Å
E) C2/c, 55.7 Å³ per formula unit, energy above the lowest 268 meV/atom
   Ti: 6 F at 1.93–2.05 Å, 2 Ti at 2.83 Å
   F: 2 Ti at 1.93–2.05 Å
   F: 2 Ti at 2.00 Å
F) Pm-3m, 60.4 Å³ per formula unit, energy above the lowest 15 meV/atom
   Ti: 6 F at 1.96 Å
   F: 2 Ti at 1.96 Å

* * *

Polymorphs of TiFe2Al

a) P4/mmm, 50.0 Å³ per formula unit, relative energy 64 meV/atom
   Ti: 8 Fe at 2.54 Å, 2 Al at 2.89 Å, 4 Ti at 2.94 Å
   Al: 8 Fe at 2.52 Å, 2 Ti at 2.89 Å, 4 Al at 2.94 Å
   Fe: 4 Al at 2.52 Å, 4 Ti at 2.54 Å, 6 Fe at 2.85–2.94 Å
b) Fm-3m, 49.8 Å³ per formula unit, relative energy 0 meV/atom
   Ti: 8 Fe at 2.53 Å, 6 Al at 2.92 Å
   Al: 8 Fe at 2.53 Å, 6 Ti at 2.92 Å
   Fe: 4 Al at 2.53 Å, 4 Ti at 2.53 Å, 6 Fe at 2.92 Å